## LiAc2R (Fm-3m), R = Ge, Sn and Pb (computed, machine-learned potential, ±0.07 eV per atom)

compound  a (Å)  volume per formula unit (Å³)  R–Ac distance (Å)  formation energy (eV per formula unit)
LiAc2Ge   7.770  117.3                         3.36               −1.32
LiAc2Sn   8.020  129.0                         3.47               −1.68
LiAc2Pb   8.088  132.3                         3.50               −1.42

---

## LiQ2Ir (Fm-3m), Q = Pm, Dy, Er, Tm and Lu (±5 kJ/mol per atom)

- LiPm2Ir: a 7.038 Å, volume per formula unit 87.1 Å³, shortest distance from Q 3.05 Å, formation energy -161 kJ/mol
- LiDy2Ir: a 6.885 Å, volume per formula unit 81.6 Å³, shortest distance from Q 2.98 Å, formation energy -203 kJ/mol
- LiEr2Ir: a 6.832 Å, volume per formula unit 79.7 Å³, shortest distance from Q 2.96 Å, formation energy -220 kJ/mol
- LiTm2Ir: a 6.805 Å, volume per formula unit 78.8 Å³, shortest distance from Q 2.95 Å, formation energy -223 kJ/mol
- LiLu2Ir: a 6.753 Å, volume per formula unit 77.0 Å³, shortest distance from Q 2.92 Å, formation energy -236 kJ/mol

---

## LiQ2Ru (Fm-3m), Q = La, Ce, Pr, Nd and Sm (±1.2 kcal/mol per atom)

compound,a (Å),Q–Li distance (Å),energy of formation (kcal/mol)
LiLa2Ru,7.265,3.15,-4
LiCe2Ru,7.092,3.07,-11
LiPr2Ru,7.108,3.08,-11
LiNd2Ru,7.068,3.06,-12
LiSm2Ru,7.000,3.03,-14

---

## LiRO3 (Pm-3m), R = La, Pm, Sm, Eu, Gd, Ho, Tm and Yb (±0.03 eV/atom)

compound,a (Å),R–O distance (Å),energy of formation (eV/atom)
LiLaO3,3.783,2.68,-2.107
LiPmO3,3.686,2.61,-2.075
LiSmO3,3.670,2.60,-2.048
LiEuO3,3.670,2.60,-1.836
LiGdO3,3.655,2.58,-2.033
LiHoO3,3.618,2.56,-1.994
LiTmO3,3.598,2.54,-1.954
LiYbO3,3.596,2.54,-1.790

---

## LiZTl2 (Fm-3m), Z = La, Pr, Nd, Sm, Eu, Gd and Yb (±0.05 eV per atom)

| compound | a (Å) | energy of formation (eV per formula unit) |
| --- | --- | --- |
| LiLaTl2 | 7.466 | -1.75 |
| LiPrTl2 | 7.363 | -1.74 |
| LiNdTl2 | 7.337 | -1.73 |
| LiSmTl2 | 7.297 | -1.70 |
| LiEuTl2 | 7.440 | -1.57 |
| LiGdTl2 | 7.260 | -1.61 |
| LiYbTl2 | 7.255 | -1.56 |

---

## LiR2Al (Fm-3m), R = Ce, Pr, Nd, Sm, Dy and Er (±1.2 kcal/mol per atom)

compound,a (Å),shortest distance from R (Å),energy of formation (kcal/mol)
LiCe2Al,7.496,3.25,-17
LiPr2Al,7.463,3.23,-19
LiNd2Al,7.427,3.22,-19
LiSm2Al,7.363,3.19,-20
LiDy2Al,7.227,3.13,-22
LiEr2Al,7.167,3.10,-22